Relaxed crystal structures (computed, ±0.7 kcal/mol per atom)

### CsScCl3
Space group P-6m2 (No. 187), 10 atoms in the conventional cell
Cell: a = 7.328 Å, c = 5.983 Å
Cs ×1 at 0.0000 0.0000 0.0000
Cs ×1 at 0.6667 0.3333 0.5000
Sc ×2 at 0.3333 0.6667 0.7594
Cl ×3 at 0.4997 0.9993 0.0000
Cl ×3 at 0.1695 0.8305 0.5000
Volume 139.1 Å³ per formula unit, formation energy -266 kcal/mol

### CsSm2Cl7
Space group Pnma (No. 62), 40 atoms in the conventional cell
Cell: a = 12.892 Å, b = 7.059 Å, c = 12.911 Å
Cs ×4 at 0.9531 0.7500 0.3051
Sm ×4 at 0.7661 0.7500 0.9582
Sm ×4 at 0.7504 0.7500 0.6553
Cl ×8 at 0.8269 0.9943 0.8043
Cl ×8 at 0.8850 0.9912 0.0762
Cl ×8 at 0.8705 0.9910 0.5380
Cl ×4 at 0.6036 0.7500 0.8115
Volume 293.7 Å³ per formula unit, formation energy -605 kcal/mol

### Cs3SmCl6
Space group Fm-3m (No. 225), 40 atoms in the conventional cell
Cell: a = 11.706 Å
Cs ×8 at 0.2500 0.7500 0.7500
Cs ×4 at 0.0000 0.0000 0.0000
Sm ×4 at 0.0000 0.0000 0.5000
Cl ×24 at 0.7275 0.5000 0.5000
Volume 401.1 Å³ per formula unit, formation energy -557 kcal/mol